# Crystal structure (calculated, ±0.03 eV/atom)

### RbMg14FeO16
Space group P4/mmm (No. 123), 32 atoms in the conventional cell
Cell: a = 8.595 Å, c = 4.291 Å
Rb ×1 at 0.0000 0.0000 0.0000; neighbours 14 O at 2.15–3.73 Å
Mg ×2 at 0.5000 0.0000 0.0000; neighbours 6 O at 1.89–2.23 Å
Mg ×4 at 0.5000 0.7513 0.5000; neighbours 6 O at 2.14–2.16 Å
Mg ×4 at 0.0000 0.7398 0.5000; neighbours 6 O at 2.06–2.24 Å
Mg ×4 at 0.7493 0.7493 0.0000; neighbours 6 O at 2.14–2.17 Å
Fe ×1 at 0.5000 0.5000 0.0000; neighbours 6 O at 2.07–2.15 Å
O ×4 at 0.7404 0.5000 0.0000; neighbours 1 Fe at 2.07 Å, 5 Mg at 2.14–2.23 Å
O ×4 at 0.7199 0.0000 0.0000; neighbours 5 Mg at 1.89–2.17 Å, 1 Rb at 2.41 Å
O ×4 at 0.7493 0.7493 0.5000; neighbours 6 Mg at 2.14 Å, 2 Rb at 3.73 Å
O ×1 at 0.5000 0.5000 0.5000; neighbours 2 Fe at 2.15 Å, 4 Mg at 2.16 Å
O ×2 at 0.5000 0.0000 0.5000; neighbours 6 Mg at 2.06–2.15 Å
O ×1 at 0.0000 0.0000 0.5000; neighbours 2 Rb at 2.15 Å, 4 Mg at 2.24 Å
Volume 317.0 Å³ per formula unit, formation energy -2.734 eV/atom

# Crystal structures (±3 kJ/mol per atom)

MgFe2S2O10
Space group P1 (No. 1), 15 atoms in the conventional cell
Cell: a = 5.250 Å, b = 5.472 Å, c = 6.825 Å, α = 107.26 °, β = 107.03 °, γ = 94.89 °
Mg ×1 at 0.7670 0.8906 0.2898
Fe ×1 at 0.0306 0.5273 0.5129
Fe ×1 at 0.9866 0.4721 0.9834
S ×1 at 0.6603 0.8857 0.7472
S ×1 at 0.3256 0.1165 0.2395
O ×1 at 0.0730 0.4364 0.7451
O ×1 at 0.9093 0.5746 0.2426
O ×1 at 0.7537 0.7769 0.9245
O ×1 at 0.8370 0.8419 0.6081
O ×1 at 0.2535 0.2367 0.0724
O ×1 at 0.1274 0.1481 0.3587
O ×1 at 0.3860 0.7574 0.6024
O ×1 at 0.6686 0.1634 0.8410
O ×1 at 0.6056 0.2288 0.3899
O ×1 at 0.3335 0.8363 0.1479
Volume 175.8 Å³ per formula unit, formation energy -2580 kJ/mol

Mg5Fe6S6O10
Space group Cm (No. 8), 54 atoms in the conventional cell
Cell: a = 5.349 Å, b = 15.765 Å, c = 7.790 Å, β = 96.67 °
Mg ×4 at 0.4203 0.6993 0.1085
Mg ×4 at 0.9414 0.6045 0.0941
Mg ×2 at 0.4149 0.5000 0.0791
Fe ×4 at 0.8730 0.4182 0.5966
Fe ×4 at 0.3112 0.4128 0.4615
Fe ×4 at 0.9382 0.7262 0.7455
S ×2 at 0.1073 0.5000 0.7596
S ×4 at 0.9785 0.6877 0.4537
S ×2 at 0.6832 0.5000 0.4156
S ×4 at 0.0803 0.8680 0.7433
O ×2 at 0.7600 0.5000 0.2211
O ×4 at 0.8162 0.6973 0.2605
O ×4 at 0.0697 0.7070 0.9730
O ×4 at 0.2923 0.5970 0.2208
O ×4 at 0.0782 0.8966 0.9462
O ×2 at 0.0534 0.5000 0.9630
Volume 326.2 Å³ per formula unit, formation energy -3732 kJ/mol

Sr4MgFe2S2O6
Space group I4/mmm (No. 139), 30 atoms in the conventional cell
Cell: a = 4.009 Å, c = 28.690 Å
Sr ×4 at 0.5000 0.5000 0.3171
Sr ×4 at 0.5000 0.5000 0.4419
Mg ×2 at 0.0000 0.0000 0.5000
Fe ×4 at 0.0000 0.0000 0.3720
S ×4 at 0.0000 0.0000 0.2921
O ×8 at 0.5000 0.0000 0.3834
O ×4 at 0.5000 0.0000 0.5000
Volume 230.5 Å³ per formula unit, formation energy -3431 kJ/mol

Sr3MgFe2S2O5
Space group I-4m2 (No. 119), 26 atoms in the conventional cell
Cell: a = 3.890 Å, c = 27.013 Å
Sr ×2 at 0.5000 0.5000 0.5000
Sr ×4 at 0.5000 0.5000 0.6378
Mg ×2 at 0.0000 0.5000 0.7500
Fe ×4 at 0.0000 0.0000 0.5696
S ×4 at 0.0000 0.0000 0.6932
O ×4 at 0.5000 0.0000 0.5788
O ×4 at 0.0000 0.5000 0.5797
O ×2 at 0.5000 0.5000 0.0000
Volume 204.4 Å³ per formula unit, formation energy -2917 kJ/mol

Sr4MgFe2S2O6
Space group Amm2 (No. 38), 30 atoms in the conventional cell
Cell: a = 3.823 Å, b = 3.901 Å, c = 32.890 Å
Sr ×2 at 0.0000 0.0000 0.0909
Sr ×2 at 0.0000 0.0000 0.4828
Sr ×2 at 0.5000 0.5000 0.2929
Sr ×2 at 0.0000 0.0000 0.3754
Mg ×2 at 0.5000 0.5000 0.1960
Fe ×2 at 0.0000 0.0000 0.2374
Fe ×2 at 0.5000 0.5000 0.4232
S ×2 at 0.5000 0.5000 0.1249
S ×2 at 0.5000 0.5000 0.5203
O ×2 at 0.5000 0.0000 0.2230
O ×2 at 0.0000 0.5000 0.2252
O ×2 at 0.0000 0.5000 0.4298
O ×2 at 0.5000 0.0000 0.4288
O ×2 at 0.0000 0.0000 0.2947
O ×2 at 0.5000 0.5000 0.3630
Volume 245.3 Å³ per formula unit, formation energy -3529 kJ/mol

Sr4MgFe2S2O6
Space group P-4m2 (No. 115), 15 atoms in the conventional cell
Cell: a = 3.871 Å, c = 15.955 Å
Sr ×2 at 0.5000 0.0000 0.1911
Sr ×2 at 0.5000 0.0000 0.4138
Mg ×1 at 0.0000 0.0000 0.0000
Fe ×2 at 0.0000 0.5000 0.3138
S ×2 at 0.0000 0.5000 0.0966
O ×2 at 0.5000 0.5000 0.2931
O ×2 at 0.0000 0.0000 0.2920
O ×2 at 0.0000 0.5000 0.4326
Volume 239.0 Å³ per formula unit, formation energy -3553 kJ/mol
Same arrangement of atoms: Sr4MgMn2S2O6, Sr4MgCo2S2O6